## Relaxed crystal structure (computed, ±0.7 kcal/mol per atom)

Sn2Ta2Si3S3O24
Space group P1 (No. 1), 102 atoms in the conventional cell
Cell: a = 8.610 Å, b = 8.632 Å, c = 22.138 Å, α = 90.26 °, β = 90.05 °, γ = 119.90 °
Ta: neighbours 6 O at 1.82–2.27 Å
Si: neighbours 4 O at 1.57–1.69 Å
Sn: neighbours 6 O at 1.89–2.32 Å
S: neighbours 4 O at 1.43–1.50 Å
O: neighbours 0 to 1 S at 1.43–1.50 Å, 0 to 1 Sn at 1.89–2.32 Å, 0 to 1 Si at 1.57–1.69 Å, 0 to 1 Ta at 1.82–2.27 Å
Volume 475.4 Å³ per formula unit, formation energy -1773 kcal/mol